# Crystal structures (calculated, machine-learned potential, ±0.03 eV/atom)

### SiO2
Space group P2_1/c (No. 14), 192 atoms in the conventional cell
Cell: a = 13.134 Å, b = 21.831 Å, c = 16.696 Å, β = 127.63 °
Si ×4 at 0.6145 0.3344 0.7065; neighbours 4 O at 1.60 Å
Si ×4 at 0.8033 0.3329 0.9464; neighbours 4 O at 1.60 Å
Si ×4 at 0.2613 0.9302 0.4575; neighbours 4 O at 1.60 Å
Si ×4 at 0.4629 0.0080 0.6275; neighbours 4 O at 1.60 Å
Si ×4 at 0.5593 0.1974 0.7149; neighbours 4 O at 1.60 Å
Si ×4 at 0.7614 0.1938 0.9522; neighbours 4 O at 1.60 Å
Si ×4 at 0.6978 0.0893 0.7017; neighbours 4 O at 1.60 Å
Si ×4 at 0.0559 0.4034 0.0258; neighbours 4 O at 1.60–1.61 Å
Si ×4 at 0.5525 0.9475 0.8300; neighbours 4 O at 1.60–1.62 Å
Si ×4 at 0.0057 0.4987 0.8783; neighbours 4 O at 1.59–1.61 Å
Si ×4 at 0.2015 0.0031 0.8544; neighbours 4 O at 1.60 Å
Si ×4 at 0.3411 0.1169 0.6566; neighbours 4 O at 1.60 Å
Si ×4 at 0.9027 0.0866 0.9414; neighbours 4 O at 1.61 Å
Si ×4 at 0.6652 0.1227 0.0557; neighbours 4 O at 1.60 Å
Si ×4 at 0.1598 0.0397 0.0066; neighbours 4 O at 1.61 Å
Si ×4 at 0.4364 0.0577 0.8667; neighbours 4 O at 1.60–1.62 Å
O ×4 at 0.3950 0.9673 0.5270; neighbours 2 Si at 1.60 Å
O ×4 at 0.7255 0.3406 0.8264; neighbours 2 Si at 1.61 Å
O ×4 at 0.3931 0.0949 0.7676; neighbours 2 Si at 1.60 Å
O ×4 at 0.8128 0.2628 0.9787; neighbours 2 Si at 1.60 Å
O ×4 at 0.9474 0.3569 0.0032; neighbours 2 Si at 1.60 Å
O ×4 at 0.4136 0.1783 0.6639; neighbours 2 Si at 1.60 Å
O ×4 at 0.3688 0.0639 0.6050; neighbours 2 Si at 1.61 Å
O ×4 at 0.5586 0.2660 0.6816; neighbours 2 Si at 1.60 Å
O ×4 at 0.0510 0.0862 0.9856; neighbours 2 Si at 1.61 Å
O ×4 at 0.5203 0.1019 0.9639; neighbours 2 Si at 1.61 Å
O ×4 at 0.1906 0.3679 0.0866; neighbours 2 Si at 1.60 Å
O ×4 at 0.5993 0.0327 0.6621; neighbours 2 Si at 1.60 Å
O ×4 at 0.2395 0.9097 0.3559; neighbours 2 Si at 1.60 Å
O ×4 at 0.7330 0.3712 0.9822; neighbours 2 Si at 1.61 Å
O ×4 at 0.8105 0.0811 0.8203; neighbours 2 Si at 1.60 Å
O ×4 at 0.0184 0.4307 0.9211; neighbours 2 Si at 1.61 Å
O ×4 at 0.4817 0.9659 0.7144; neighbours 2 Si at 1.60 Å
O ×4 at 0.4999 0.3819 0.6678; neighbours 2 Si at 1.60 Å
O ×4 at 0.6722 0.3482 0.6470; neighbours 2 Si at 1.60 Å
O ×4 at 0.8738 0.1495 0.9741; neighbours 2 Si at 1.61 Å
O ×4 at 0.0720 0.4591 0.0962; neighbours 2 Si at 1.61 Å
O ×4 at 0.1716 0.0453 0.9165; neighbours 2 Si at 1.61 Å
O ×4 at 0.1462 0.9737 0.4312; neighbours 2 Si at 1.60 Å
O ×4 at 0.7046 0.9428 0.8882; neighbours 2 Si at 1.60 Å
O ×4 at 0.2439 0.9365 0.9049; neighbours 2 Si at 1.60 Å
O ×4 at 0.6393 0.1903 0.8350; neighbours 2 Si at 1.60 Å
O ×4 at 0.6220 0.1527 0.6789; neighbours 2 Si at 1.61 Å
O ×4 at 0.5231 0.9991 0.8832; neighbours 2 Si at 1.62 Å
O ×4 at 0.3116 0.0345 0.8539; neighbours 2 Si at 1.60 Å
O ×4 at 0.9282 0.4961 0.7588; neighbours 2 Si at 1.59 Å
O ×4 at 0.7167 0.1732 0.0185; neighbours 2 Si at 1.60 Å
O ×4 at 0.8774 0.0296 0.9880; neighbours 2 Si at 1.61 Å
Volume 59.2 Å³ per formula unit, formation energy -3.151 eV/atom

---

### SiO2
Space group P2_1/m (No. 11), 96 atoms in the conventional cell
Cell: a = 7.329 Å, b = 21.816 Å, c = 11.508 Å, β = 94.02 °
Si ×4 at 0.7658 0.8187 0.4618; neighbours 4 O at 1.60 Å
Si ×4 at 0.4066 0.6301 0.3615; neighbours 4 O at 1.60 Å
Si ×4 at 0.9100 0.9293 0.1047; neighbours 4 O at 1.60 Å
Si ×4 at 0.2627 0.5440 0.5477; neighbours 4 O at 1.60–1.61 Å
Si ×4 at 0.0272 0.6789 0.2622; neighbours 4 O at 1.60 Å
Si ×4 at 0.5741 0.9829 0.2310; neighbours 4 O at 1.60 Å
Si ×4 at 0.8494 0.9327 0.6067; neighbours 4 O at 1.60–1.61 Å
Si ×4 at 0.7851 0.5288 0.8642; neighbours 4 O at 1.60 Å
O ×4 at 0.0582 0.9412 0.5785; neighbours 2 Si at 1.60 Å
O ×2 at 0.0005 0.7500 0.2298; neighbours 2 Si at 1.60 Å
O ×4 at 0.9197 0.6619 0.3753; neighbours 2 Si at 1.61 Å
O ×4 at 0.3408 0.8986 0.4803; neighbours 2 Si at 1.60 Å
O ×4 at 0.1005 0.9660 0.1189; neighbours 2 Si at 1.61 Å
O ×4 at 0.2219 0.3655 0.4305; neighbours 2 Si at 1.60 Å
O ×4 at 0.4841 0.9225 0.2816; neighbours 2 Si at 1.60 Å
O ×4 at 0.6151 0.0324 0.3332; neighbours 2 Si at 1.60 Å
O ×4 at 0.1713 0.4400 0.2568; neighbours 2 Si at 1.60 Å
O ×4 at 0.2404 0.6642 0.2900; neighbours 2 Si at 1.60 Å
O ×4 at 0.2386 0.0344 0.8250; neighbours 2 Si at 1.60 Å
O ×2 at 0.1980 0.2500 0.4919; neighbours 2 Si at 1.61 Å
O ×4 at 0.5662 0.8212 0.3941; neighbours 2 Si at 1.60 Å
O ×4 at 0.7309 0.5162 0.5334; neighbours 2 Si at 1.61 Å
O ×4 at 0.9433 0.6388 0.1542; neighbours 2 Si at 1.60 Å
O ×4 at 0.4299 0.0131 0.1357; neighbours 2 Si at 1.61 Å
O ×4 at 0.8402 0.5751 0.9694; neighbours 2 Si at 1.61 Å
Volume 57.4 Å³ per formula unit, formation energy -3.154 eV/atom

---

### SiO2
Space group P4_32_12 (No. 96), 36 atoms in the conventional cell
Cell: a = 7.503 Å, c = 8.472 Å
Si ×4 at 0.4123 0.5877 0.2500; neighbours 4 O at 1.60 Å
Si ×8 at 0.8823 0.3222 0.0061; neighbours 4 O at 1.60 Å
O ×8 at 0.8724 0.4367 0.1652; neighbours 2 Si at 1.60 Å
O ×8 at 0.8846 0.1180 0.4475; neighbours 2 Si at 1.60 Å
O ×8 at 0.2881 0.6350 0.3979; neighbours 2 Si at 1.60 Å
Volume 39.7 Å³ per formula unit, formation energy -3.171 eV/atom